Relaxed crystal structures (calculated, ±1.2 kcal/mol per atom)

Rb2MnH12Se2O14
Space group P2_1/c (No. 14), 62 atoms in the conventional cell
Cell: a = 7.630 Å, b = 11.838 Å, c = 7.942 Å, β = 104.17 °
Rb ×4; neighbours 9 O at 2.74–3.67 Å
Mn ×2; neighbours 6 O at 1.67–1.93 Å
H ×4; neighbours 1 O at 1.00 Å
H ×4; neighbours 1 O at 1.03 Å
H ×4; neighbours 1 O at 1.07 Å
H ×4; neighbours 1 O at 1.02 Å
H ×4; neighbours 1 O at 0.97 Å
H ×4; neighbours 1 O at 1.01 Å
Se ×4; neighbours 3 O at 1.67–1.72 Å
O ×4; neighbours 1 Se at 1.67 Å, 2 Rb at 3.00–3.28 Å
O ×4; neighbours 1 Se at 1.69 Å, 1 Rb at 2.74 Å
O ×4; neighbours 2 H at 0.97–1.00 Å, 1 Rb at 2.98 Å
O ×4; neighbours 1 Se at 1.72 Å, 1 Rb at 3.07 Å
O ×4; neighbours 2 H at 1.01–1.03 Å, 1 Mn at 1.93 Å
O ×4; neighbours 2 H at 1.02–1.07 Å, 1 Mn at 1.93 Å, 2 Rb at 3.54–3.67 Å
O ×4; neighbours 1 Mn at 1.67 Å, 2 Rb at 3.07–3.09 Å
Volume 347.7 Å³ per formula unit, formation energy -813 kcal/mol

MnRe2H2O10
Space group P1 (No. 1), 15 atoms in the conventional cell
Cell: a = 6.361 Å, b = 7.428 Å, c = 7.501 Å, α = 119.10 °, β = 90.12 °, γ = 115.30 °
Mn ×1; neighbours 4 O at 1.57–1.77 Å
Re ×1; neighbours 4 O at 1.70–1.83 Å
Re ×1; neighbours 4 O at 1.70–1.83 Å
H ×1; neighbours 1 H at 0.74 Å
H ×1; neighbours 1 H at 0.74 Å
O ×1; neighbours 1 Re at 1.71 Å
O ×1; neighbours 1 Re at 1.71 Å
O ×1; neighbours 1 Re at 1.70 Å
O ×1; neighbours 1 Mn at 1.77 Å, 1 Re at 1.83 Å
O ×1; neighbours 1 Re at 1.70 Å
O ×1; neighbours 1 Mn at 1.77 Å, 1 Re at 1.83 Å
O ×1; neighbours 1 Mn at 1.57 Å
O ×1; neighbours 1 Mn at 1.57 Å
O ×1; neighbours 1 Re at 1.71 Å
O ×1; neighbours 1 Re at 1.71 Å
Volume 269.9 Å³ per formula unit, formation energy -381 kcal/mol

Mn2H2SO5
Space group Pnma (No. 62), 40 atoms in the conventional cell
Cell: a = 7.328 Å, b = 10.267 Å, c = 5.706 Å
Mn ×8; neighbours 6 O at 2.13–2.32 Å
H ×8; neighbours 1 O at 0.96 Å
S ×4; neighbours 3 O at 1.52–1.54 Å
O ×4; neighbours 1 S at 1.54 Å, 2 Mn at 2.26 Å
O ×8; neighbours 1 S at 1.52 Å, 2 Mn at 2.21–2.32 Å
O ×8; neighbours 1 H at 0.96 Å, 3 Mn at 2.13–2.15 Å
Volume 107.3 Å³ per formula unit, formation energy -378 kcal/mol

MnH4S2O10
Space group P-1 (No. 2), 34 atoms in the conventional cell
Cell: a = 5.409 Å, b = 7.215 Å, c = 9.651 Å, α = 68.62 °, β = 83.15 °, γ = 72.73 °
Mn ×2; neighbours 6 O at 1.85–1.92 Å
H ×2; neighbours 1 O at 0.99 Å
H ×2; neighbours 1 O at 0.99 Å
H ×2; neighbours 1 O at 0.99 Å
H ×2; neighbours 1 O at 0.98 Å
S ×2; neighbours 4 O at 1.43–1.53 Å
S ×2; neighbours 4 O at 1.44–1.52 Å
O ×2; neighbours 1 S at 1.53 Å, 1 Mn at 1.85 Å
O ×2; neighbours 2 H at 0.99 Å, 1 Mn at 1.91 Å
O ×2; neighbours 1 S at 1.43 Å
O ×2; neighbours 2 H at 0.98 Å, 1 Mn at 1.92 Å
O ×2; neighbours 1 S at 1.44 Å
O ×2; neighbours 1 S at 1.51 Å, 1 Mn at 1.89 Å
O ×2; neighbours 1 S at 1.52 Å, 1 Mn at 1.89 Å
O ×2; neighbours 1 S at 1.44 Å
O ×2; neighbours 1 S at 1.52 Å, 1 Mn at 1.87 Å
O ×2; neighbours 1 S at 1.44 Å
Volume 167.4 Å³ per formula unit, formation energy -539 kcal/mol

Mn2H2SO6
Space group C2/c (No. 15), 44 atoms in the conventional cell
Cell: a = 11.160 Å, b = 7.466 Å, c = 6.105 Å, β = 115.16 °
Mn ×8; neighbours 6 O at 2.11–2.30 Å
H ×8; neighbours 1 O at 0.97 Å
S ×4; neighbours 4 O at 1.47–1.48 Å
O ×8; neighbours 1 S at 1.48 Å, 2 Mn at 2.28–2.30 Å
O ×8; neighbours 1 H at 0.97 Å, 3 Mn at 2.11–2.15 Å
O ×8; neighbours 1 S at 1.47 Å, 1 Mn at 2.23 Å
Volume 115.1 Å³ per formula unit, formation energy -444 kcal/mol

MnH6SO6
Space group P2_12_12_1 (No. 19), 56 atoms in the conventional cell
Cell: a = 5.581 Å, b = 9.533 Å, c = 9.647 Å
Mn ×4; neighbours 6 O at 2.16–2.25 Å
H ×4; neighbours 1 O at 0.99 Å
H ×4; neighbours 1 O at 0.97 Å
H ×4; neighbours 1 O at 0.98 Å
H ×4; neighbours 1 O at 0.99 Å
H ×4; neighbours 1 O at 0.98 Å
H ×4; neighbours 1 O at 0.98 Å
S ×4; neighbours 3 O at 1.53 Å
O ×4; neighbours 2 H at 0.98 Å, 1 Mn at 2.25 Å
O ×4; neighbours 2 H at 0.97 Å, 1 Mn at 2.16 Å
O ×4; neighbours 2 H at 0.98 Å, 1 Mn at 2.22 Å
O ×4; neighbours 1 S at 1.53 Å, 1 Mn at 2.16 Å
O ×4; neighbours 1 S at 1.54 Å, 1 Mn at 2.19 Å
O ×4; neighbours 1 S at 1.53 Å, 1 Mn at 2.17 Å
Volume 128.3 Å³ per formula unit, formation energy -434 kcal/mol